Relaxed crystal structures (calculated, ±0.03 eV per atom)

### Li2MnNb3O8
Space group Cm (No. 8), 28 atoms in the conventional cell
Cell: a = 10.643 Å, b = 5.890 Å, c = 6.252 Å, β = 125.71 °
Li ×2; neighbours 4 O at 1.93–1.96 Å
Li ×2; neighbours 6 O at 2.01–2.33 Å
Mn ×2; neighbours 4 O at 2.00–2.06 Å
Nb ×2; neighbours 6 O at 1.96–2.07 Å
Nb ×4; neighbours 6 O at 2.02–2.20 Å, 1 Nb at 2.63 Å
O ×2; neighbours 1 Li at 1.95 Å, 3 Nb at 2.02–2.15 Å
O ×4; neighbours 2 Nb at 1.96–2.04 Å, 2 Li at 1.96–2.33 Å
O ×2; neighbours 2 Li at 1.93–2.05 Å, 2 Nb at 2.03 Å
O ×2; neighbours 1 Mn at 2.00 Å, 1 Li at 2.01 Å, 2 Nb at 2.11 Å
O ×4; neighbours 2 Nb at 2.02–2.07 Å, 1 Mn at 2.06 Å, 1 Li at 2.11 Å
O ×2; neighbours 3 Nb at 2.06–2.20 Å, 1 Mn at 2.06 Å
Volume 159.1 Å³ per formula unit, formation energy -35.27 eV per formula unit

### Gd2Zr2O7
Space group P1 (No. 1), 33 atoms in the conventional cell
Cell: a = 6.651 Å, b = 6.863 Å, c = 11.226 Å, α = 76.26 °, β = 89.10 °, γ = 61.79 °
Gd ×1; neighbours 7 O at 2.20–3.08 Å
Gd ×1; neighbours 8 O at 2.32–2.54 Å
Gd ×1; neighbours 7 O at 2.23–2.88 Å
Gd ×1; neighbours 7 O at 2.23–2.50 Å
Gd ×1; neighbours 8 O at 2.25–3.12 Å
Gd ×1; neighbours 7 O at 2.25–2.70 Å
Zr ×1; neighbours 6 O at 2.03–2.24 Å
Zr ×1; neighbours 7 O at 2.01–2.64 Å
Zr ×1; neighbours 7 O at 2.08–2.36 Å
Zr ×1; neighbours 7 O at 2.00–2.98 Å
Zr ×1; neighbours 6 O at 2.05–2.12 Å
Zr ×1; neighbours 6 O at 1.99–2.23 Å
O ×1; neighbours 3 Gd at 2.30–2.40 Å, 1 Zr at 2.31 Å
O ×1; neighbours 3 Zr at 2.03–2.36 Å, 1 Gd at 2.88 Å
O ×1; neighbours 2 Zr at 2.08 Å, 2 Gd at 2.20–2.32 Å
O ×1; neighbours 2 Zr at 2.21–2.24 Å, 2 Gd at 2.25–2.36 Å
O ×1; neighbours 2 Zr at 2.12–2.26 Å, 2 Gd at 2.29–2.50 Å
O ×1; neighbours 2 Zr at 2.09–2.20 Å, 2 Gd at 2.30–2.35 Å
O ×1; neighbours 2 Zr at 2.11 Å, 2 Gd at 2.23–2.26 Å
O ×1; neighbours 2 Zr at 1.99–2.98 Å, 2 Gd at 2.25 Å
O ×1; neighbours 2 Zr at 2.05–2.14 Å, 1 Gd at 2.24 Å
O ×1; neighbours 2 Zr at 2.10–2.13 Å, 2 Gd at 2.33–2.48 Å
O ×1; neighbours 2 Zr at 2.09–2.12 Å, 2 Gd at 2.39–3.08 Å
O ×1; neighbours 2 Zr at 2.06–2.21 Å, 2 Gd at 2.50–2.61 Å
O ×1; neighbours 2 Zr at 2.08–2.11 Å, 2 Gd at 2.30–2.46 Å
O ×1; neighbours 2 Zr at 2.15–2.23 Å, 3 Gd at 2.23–3.12 Å
O ×1; neighbours 2 Zr at 2.07–2.20 Å, 2 Gd at 2.23–2.36 Å
O ×1; neighbours 2 Zr at 2.06–2.08 Å, 1 Gd at 2.33 Å
O ×1; neighbours 3 Gd at 2.24–2.42 Å, 1 Zr at 2.29 Å
O ×1; neighbours 2 Zr at 2.13–2.27 Å, 2 Gd at 2.29–2.50 Å
O ×1; neighbours 1 Zr at 2.01 Å, 3 Gd at 2.38–2.70 Å
O ×1; neighbours 1 Zr at 2.00 Å, 2 Gd at 2.25–2.42 Å
O ×1; neighbours 2 Zr at 2.07–2.64 Å, 3 Gd at 2.41–2.47 Å
Volume 145.3 Å³ per formula unit, formation energy -40.07 eV per formula unit